## Relaxed crystal structures (calculated, machine-learned potential, ±0.05 eV/atom)

Tm2RhPt
Space group Fm-3m (No. 225), 16 atoms in the conventional cell
Cell: a = 6.759 Å
Tm ×8 at 0.2500 0.2500 0.2500
Pt ×4 at 0.5000 0.5000 0.5000
Rh ×4 at 0.0000 0.5000 0.5000
Volume 77.2 Å³ per formula unit, formation energy -1.071 eV/atom

Mg6Si5
Space group P1 (No. 1), 22 atoms in the conventional cell
Cell: a = 5.455 Å, b = 6.598 Å, c = 12.253 Å, α = 99.84 °, β = 93.30 °, γ = 95.89 °
Mg ×1 at 0.8872 0.6495 0.0714
Mg ×1 at 0.2289 0.1364 0.5148
Mg ×1 at 0.9222 0.5988 0.3734
Mg ×1 at 0.7434 0.9445 0.6027
Mg ×1 at 0.9653 0.7724 0.8039
Mg ×1 at 0.3897 0.5245 0.1607
Mg ×1 at 0.7528 0.0315 0.3568
Mg ×1 at 0.8036 0.4059 0.5759
Mg ×1 at 0.3583 0.5487 0.9179
Mg ×1 at 0.4627 0.9522 0.1026
Mg ×1 at 0.0085 0.1580 0.0091
Mg ×1 at 0.4879 0.0322 0.8721
Si ×1 at 0.1708 0.7349 0.5714
Si ×1 at 0.4288 0.7416 0.4169
Si ×1 at 0.7462 0.2925 0.2093
Si ×1 at 0.0836 0.1658 0.7664
Si ×1 at 0.4744 0.3073 0.7184
Si ×1 at 0.4770 0.3772 0.3723
Si ×1 at 0.1499 0.2033 0.2429
Si ×1 at 0.4526 0.6692 0.7123
Si ×1 at 0.8269 0.3954 0.8629
Si ×1 at 0.1759 0.8545 0.2693
Volume 215.5 Å³ per formula unit, formation energy 0.092 eV/atom

Sr2SiS8O28
Space group P2_1/c (No. 14), 78 atoms in the conventional cell
Cell: a = 6.947 Å, b = 12.896 Å, c = 13.199 Å, β = 114.43 °
Sr ×4 at 0.3566 0.6352 0.1590
Si ×2 at 0.0000 0.5000 0.5000
S ×4 at 0.8170 0.5290 0.1071
S ×4 at 0.7379 0.4160 0.2734
S ×4 at 0.8770 0.7172 0.4123
S ×4 at 0.2784 0.6462 0.4409
O ×4 at 0.9191 0.4777 0.3566
O ×4 at 0.6960 0.6054 0.1340
O ×4 at 0.8660 0.6201 0.4724
O ×4 at 0.7866 0.4186 0.1685
O ×4 at 0.0406 0.5437 0.1596
O ×4 at 0.7573 0.3093 0.3032
O ×4 at 0.5416 0.4656 0.2512
O ×4 at 0.9661 0.8001 0.4879
O ×4 at 0.6865 0.7336 0.3171
O ×4 at 0.7325 0.4953 0.9941
O ×4 at 0.0448 0.6864 0.3609
O ×4 at 0.2325 0.5573 0.5015
O ×4 at 0.3629 0.6119 0.3661
O ×4 at 0.3853 0.7266 0.5169
Volume 538.3 Å³ per formula unit, formation energy -1.836 eV/atom


## Relaxed crystal structures (±0.07 eV per atom)

### Li6MgNi7O16
Space group P-1 (No. 2), 30 atoms in the conventional cell
Cell: a = 4.863 Å, b = 5.033 Å, c = 11.137 Å, α = 80.13 °, β = 85.45 °, γ = 79.60 °
Li ×2 at 0.2513 0.0744 0.9325; neighbours 6 O at 1.99–2.22 Å
Li ×2 at 0.2676 0.8213 0.1953; neighbours 6 O at 2.00–2.35 Å
Li ×2 at 0.2570 0.5599 0.4398; neighbours 6 O at 1.98–2.23 Å
Mg ×1 at 0.5000 0.5000 0.0000; neighbours 6 O at 2.00–2.03 Å
Ni ×2 at 0.9922 0.6197 0.8757; neighbours 6 O at 1.87–1.90 Å
Ni ×2 at 0.5117 0.2596 0.2488; neighbours 6 O at 1.86–2.07 Å
Ni ×2 at 0.0029 0.1359 0.3757; neighbours 6 O at 1.85–2.09 Å
Ni ×1 at 0.5000 0.0000 0.5000; neighbours 6 O at 1.86–1.89 Å
O ×2 at 0.8929 0.3052 0.9766; neighbours 2 Ni at 1.89 Å, 3 Li at 1.99–2.35 Å, 1 Mg at 2.00 Å
O ×2 at 0.6402 0.8330 0.9035; neighbours 2 Ni at 1.88–2.06 Å, 3 Li at 2.00–2.09 Å, 1 Mg at 2.03 Å
O ×2 at 0.6435 0.5632 0.1563; neighbours 2 Ni at 1.88 Å, 1 Mg at 2.02 Å, 2 Li at 2.05–2.10 Å
O ×2 at 0.8854 0.0810 0.2236; neighbours 3 Ni at 1.87–1.91 Å, 2 Li at 2.11–2.22 Å
O ×2 at 0.1537 0.4601 0.2630; neighbours 3 Ni at 1.86–2.09 Å, 2 Li at 2.00–2.23 Å
O ×2 at 0.6376 0.3056 0.4162; neighbours 3 Ni at 1.86–2.07 Å, 2 Li at 1.98–2.08 Å
O ×2 at 0.3730 0.9569 0.3498; neighbours 3 Ni at 1.89–1.92 Å, 2 Li at 2.09–2.22 Å
O ×2 at 0.8627 0.7989 0.4828; neighbours 3 Ni at 1.85–2.09 Å, 2 Li at 2.03–2.14 Å
Volume 263.8 Å³ per formula unit, formation energy -45.75 eV per formula unit

### Ba4Cu6PrTmO14
Space group Pmmm (No. 47), 26 atoms in the conventional cell
Cell: a = 3.816 Å, b = 3.876 Å, c = 23.265 Å
Ba ×2 at 0.0000 0.5000 0.8389; neighbours 10 O at 2.73–2.97 Å
Ba ×2 at 0.0000 0.5000 0.3432; neighbours 10 O at 2.73–2.98 Å
Pr ×1 at 0.0000 0.5000 0.0000; neighbours 8 O at 2.42–2.45 Å
Tm ×1 at 0.0000 0.5000 0.5000; neighbours 8 O at 2.36–2.38 Å
Cu ×2 at 0.5000 0.0000 0.9240; neighbours 5 O at 1.93–2.24 Å
Cu ×2 at 0.5000 0.0000 0.4292; neighbours 5 O at 1.93–2.28 Å
Cu ×2 at 0.5000 0.0000 0.7481; neighbours 4 O at 1.84–1.94 Å
O ×2 at 0.5000 0.0000 0.8276; neighbours 2 Cu at 1.85–2.24 Å, 4 Ba at 2.73 Å
O ×2 at 0.5000 0.0000 0.3311; neighbours 2 Cu at 1.84–2.28 Å, 4 Ba at 2.73 Å
O ×2 at 0.5000 0.5000 0.7481; neighbours 2 Cu at 1.94 Å, 4 Ba at 2.85 Å
O ×2 at 0.5000 0.5000 0.9357; neighbours 2 Cu at 1.96 Å, 2 Pr at 2.42 Å, 2 Ba at 2.95 Å
O ×2 at 0.5000 0.5000 0.4405; neighbours 2 Cu at 1.96 Å, 2 Tm at 2.36 Å, 2 Ba at 2.96 Å
O ×2 at 0.0000 0.0000 0.9358; neighbours 2 Cu at 1.93 Å, 2 Pr at 2.45 Å, 2 Ba at 2.97 Å
O ×2 at 0.0000 0.0000 0.4406; neighbours 2 Cu at 1.93 Å, 2 Tm at 2.38 Å, 2 Ba at 2.98 Å
Volume 344.1 Å³ per formula unit, formation energy -54.39 eV per formula unit

### K6CoSe4
Space group P6_3mc (No. 186), 22 atoms in the conventional cell
Cell: a = 10.095 Å, c = 7.813 Å
K ×6 at 0.8528 0.7055 0.0468; neighbours 4 Se at 3.21–3.26 Å
K ×6 at 0.4731 0.9463 0.8653; neighbours 6 Se at 3.29–3.75 Å
Co ×2 at 0.6667 0.3333 0.7505; neighbours 4 Se at 2.50 Å
Se ×2 at 0.6667 0.3333 0.0706; neighbours 1 Co at 2.50 Å, 9 K at 3.26–3.75 Å
Se ×6 at 0.8031 0.6062 0.6508; neighbours 1 Co at 2.51 Å, 7 K at 3.21–3.45 Å
Volume 344.8 Å³ per formula unit, formation energy -12.73 eV per formula unit

### CaCo2O4
Space group I4_1/a (No. 88), 28 atoms in the conventional cell, origin choice 2
Cell: a = 5.670 Å, c = 9.515 Å
Ca ×4 at 0.0000 0.2500 0.6250; neighbours 8 O at 2.38–2.50 Å
Co ×8 at 0.5000 0.5000 0.5000; neighbours 4 O at 1.82–1.87 Å
O ×16 at 0.6320 0.4766 0.6794; neighbours 2 Co at 1.82–1.87 Å, 2 Ca at 2.38–2.50 Å
Volume 76.5 Å³ per formula unit, formation energy -12.33 eV per formula unit

### PbTa3S6
Space group P6_3/mcm (No. 193), 20 atoms in the conventional cell
Cell: a = 5.750 Å, c = 14.826 Å
Ta ×2 at 0.0000 0.0000 0.7500; neighbours 6 S at 2.48 Å
Ta ×4 at 0.6667 0.3333 0.7500; neighbours 6 S at 2.46 Å
Pb ×2 at 0.0000 0.0000 0.0000; neighbours 6 S at 2.89 Å
S ×12 at 0.0000 0.6631 0.6451; neighbours 3 Ta at 2.46–2.48 Å, 1 Pb at 2.89 Å
Volume 212.3 Å³ per formula unit, formation energy -11.44 eV per formula unit

### U4Pt11Ga20
Space group C2/m (No. 12), 70 atoms in the conventional cell
Cell: a = 21.105 Å, b = 4.249 Å, c = 15.902 Å, β = 124.78 °
U ×4 at 0.8783 0.0000 0.1666; neighbours 11 Ga at 2.97–3.65 Å, 7 Pt at 3.07–3.74 Å, 2 U at 4.25 Å
U ×4 at 0.2251 0.0000 0.3207; neighbours 11 Ga at 2.95–3.57 Å, 7 Pt at 3.13–3.75 Å, 2 U at 4.25 Å
Ga ×4 at 0.9937 0.0000 0.4126; neighbours 4 Pt at 2.56–2.86 Å, 4 Ga at 2.64–2.84 Å, 1 U at 3.22 Å
Ga ×4 at 0.9347 0.0000 0.6939; neighbours 5 Pt at 2.46–2.67 Å, 2 Ga at 2.80–2.84 Å, 2 U at 3.24 Å
Ga ×4 at 0.8971 0.0000 0.9524; neighbours 5 Pt at 2.49–2.82 Å, 2 U at 3.57–3.65 Å
Ga ×4 at 0.3011 0.5000 0.4933; neighbours 4 Pt at 2.51–2.63 Å, 3 Ga at 2.80–2.92 Å, 3 U at 3.10–3.30 Å
Ga ×4 at 0.2409 0.5000 0.1996; neighbours 3 Pt at 2.56–2.63 Å, 4 Ga at 2.73–3.03 Å, 3 U at 3.01–3.23 Å
Ga ×4 at 0.1983 0.5000 0.9971; neighbours 3 Pt at 2.58–2.64 Å, 4 Ga at 2.68–3.01 Å, 3 U at 3.02–3.16 Å
Ga ×4 at 0.1113 0.5000 0.1986; neighbours 4 Pt at 2.58–2.66 Å, 2 Ga at 2.73–2.79 Å, 2 U at 2.95 Å
Ga ×4 at 0.6018 0.0000 0.5021; neighbours 4 Pt at 2.51–2.58 Å, 5 Ga at 2.84–2.92 Å, 1 U at 3.09 Å
Ga ×4 at 0.9560 0.5000 0.1262; neighbours 4 Pt at 2.59–2.65 Å, 2 Ga at 2.68–2.79 Å, 2 U at 2.97 Å
Ga ×4 at 0.3656 0.0000 0.2975; neighbours 4 Pt at 2.54–2.63 Å, 3 Ga at 2.85–3.03 Å, 3 U at 3.09–3.19 Å
Pt ×2 at 0.0000 0.5000 0.0000; neighbours 8 Ga at 2.65–2.82 Å, 4 Pt at 2.77 Å
Pt ×4 at 0.9733 0.0000 0.8718; neighbours 7 Ga at 2.46–2.59 Å, 2 Pt at 2.77 Å, 2 U at 3.50 Å
Pt ×4 at 0.3632 0.5000 0.3896; neighbours 8 Ga at 2.56–2.86 Å, 3 U at 3.25–3.74 Å
Pt ×4 at 0.7590 0.0000 0.8907; neighbours 7 Ga at 2.49–2.64 Å, 4 U at 3.27–3.60 Å
Pt ×4 at 0.1563 0.5000 0.3923; neighbours 7 Ga at 2.51–2.66 Å, 1 Pt at 2.93 Å, 3 U at 3.13–3.75 Å
Pt ×4 at 0.9930 0.5000 0.3157; neighbours 7 Ga at 2.51–2.67 Å, 1 Pt at 2.93 Å, 2 U at 3.07 Å
Volume 585.6 Å³ per formula unit, formation energy -25.44 eV per formula unit

### Fe2OF3
Space group Amm2 (No. 38), 60 atoms in the conventional cell
Cell: a = 15.286 Å, b = 6.799 Å, c = 6.541 Å
Fe ×4 at 0.8003 0.5000 0.4649; neighbours 1 O at 1.92 Å, 5 F at 2.08 Å
Fe ×2 at 0.0000 0.5000 0.5327; neighbours 1 O at 1.92 Å, 5 F at 2.08 Å
Fe ×4 at 0.3996 0.5000 0.5251; neighbours 1 O at 1.93 Å, 5 F at 2.06–2.09 Å
Fe ×4 at 0.9000 0.5000 0.9983; neighbours 2 O at 1.90 Å, 4 F at 2.00–2.08 Å
Fe ×4 at 0.2999 0.5000 0.0001; neighbours 2 O at 1.89 Å, 4 F at 1.99–2.09 Å
Fe ×2 at 0.5000 0.5000 0.9766; neighbours 2 O at 1.87 Å, 4 F at 1.99–2.15 Å
O ×2 at 0.0000 0.5000 0.8259; neighbours 3 Fe at 1.90–1.92 Å
O ×4 at 0.3979 0.5000 0.8197; neighbours 3 Fe at 1.87–1.93 Å
O ×4 at 0.8000 0.5000 0.1714; neighbours 3 Fe at 1.89–1.92 Å
F ×8 at 0.9001 0.7937 0.9987; neighbours 3 Fe at 2.00–2.09 Å
F ×8 at 0.2997 0.7933 0.9961; neighbours 3 Fe at 1.99–2.09 Å
F ×4 at 0.5000 0.7913 0.0127; neighbours 3 Fe at 1.99–2.09 Å
F ×4 at 0.8003 0.5000 0.7833; neighbours 3 Fe at 2.07 Å
F ×2 at 0.0000 0.5000 0.2140; neighbours 3 Fe at 2.08 Å
F ×4 at 0.4009 0.5000 0.2101; neighbours 3 Fe at 2.06–2.15 Å
Volume 68.0 Å³ per formula unit, formation energy -13.47 eV per formula unit

### Re3As7
Space group Im-3m (No. 229), 40 atoms in the conventional cell
Cell: a = 8.754 Å
Re ×12 at 0.5000 0.8406 0.5000; neighbours 8 As at 2.56–2.60 Å, 1 Re at 2.79 Å
As ×12 at 0.5000 0.7500 0.0000; neighbours 4 Re at 2.60 Å
As ×16 at 0.1665 0.1665 0.8335; neighbours 1 As at 2.53 Å, 3 Re at 2.56 Å
Volume 167.7 Å³ per formula unit, formation energy -1.13 eV per formula unit